## Pb5Zr4TiO15 polymorphs (calculated, machine-learned potential, ±7 meV/atom)

a) Cm, 353.0 Å³ per formula unit, relative energy 0 meV/atom; a = 5.909 Å, b = 5.832 Å, c = 20.487 Å, β = 90.6 °
   Zr: 6 O at 2.02–2.18 Å
   Ti: 6 O at 1.84–2.34 Å
   Pb: 9 O at 2.38–3.03 Å
   O: 0 to 2 Zr at 2.02–2.18 Å, 3 Pb at 2.38–3.03 Å, 0 to 2 Ti at 1.84–2.34 Å

b) P1, 346.8 Å³ per formula unit, relative energy 1 meV/atom; a = 5.788 Å, b = 5.829 Å, c = 23.905 Å, α = 83.2 °, β = 90.0 °, γ = 60.2 °
   Zr: 6 O at 2.01–2.23 Å
   Ti: 6 O at 1.87–2.11 Å
   Pb: 6 to 9 O at 2.41–3.08 Å
   O: 1 to 2 Zr at 2.01–2.23 Å, 0 to 1 Ti at 1.87–2.11 Å, 2 to 3 Pb at 2.41–3.08 Å

c) P1, 345.9 Å³ per formula unit, relative energy 0 meV/atom; a = 5.784 Å, b = 5.796 Å, c = 23.862 Å, α = 83.8 °, β = 83.8 °, γ = 60.7 °
   Zr: 6 O at 1.98–2.26 Å
   Ti: 6 O at 1.82–2.16 Å
   Pb: 7 to 8 O at 2.36–3.08 Å
   O: 1 to 2 Zr at 1.98–2.26 Å, 0 to 1 Ti at 1.82–2.16 Å, 2 to 3 Pb at 2.36–3.08 Å

---

## Pb6Bi2S9 polymorphs (±11 kJ/mol)

1) Pm, 432.4 Å³ per formula unit, energy above the lowest 11.3 kJ/mol; a = 4.100 Å, b = 31.163 Å, c = 7.072 Å, β = 106.8 °
   Bi: 6 S at 2.69–2.96 Å
   Pb: 6 to 8 S at 2.74–3.36 Å
   S: 2 to 6 Pb at 2.74–3.36 Å, 0 to 2 Bi at 2.69–2.96 Å
2) Cmcm, 437.2 Å³ per formula unit, energy above the lowest 0.0 kJ/mol; a = 4.090 Å, b = 13.686 Å, c = 31.247 Å
   Bi: 6 S at 2.62–3.15 Å
   Pb: 6 to 8 S at 2.72–3.54 Å
   S: 4 to 5 Pb at 2.72–3.54 Å, 0 to 2 Bi at 2.62–3.15 Å

---

## Pb6H14C8O13 polymorphs (±6 kcal/mol)

A) P-1, 495.0 Å³ per formula unit, relative energy 0.0 kcal/mol; a = 7.149 Å, b = 11.455 Å, c = 13.705 Å, α = 65.5 °, β = 76.9 °, γ = 89.8 °
   H: 0 to 1 O at 0.97 Å, 0 to 1 C at 1.09 Å
   Pb: 4 to 6 O at 2.20–3.07 Å
   C: 0 to 2 O at 1.24–1.29 Å, 1 C at 1.50 Å, 0 to 3 H at 1.09 Å
   O: 0 to 4 Pb at 2.20–3.07 Å, 0 to 2 H at 0.97 Å, 0 to 1 C at 1.24–1.29 Å

B) P-1, 497.2 Å³ per formula unit, relative energy 0.4 kcal/mol; a = 7.170 Å, b = 11.490 Å, c = 13.289 Å, α = 111.7 °, β = 100.8 °, γ = 91.2 °
   H: 0 to 1 O at 0.97 Å, 0 to 1 C at 1.09 Å
   Pb: 4 to 7 O at 2.17–3.08 Å
   C: 0 to 2 O at 1.24–1.29 Å, 1 C at 1.51 Å, 0 to 3 H at 1.09 Å
   O: 0 to 4 Pb at 2.17–3.08 Å, 0 to 2 H at 0.97 Å, 0 to 1 C at 1.24–1.29 Å

---

## Pb6In10S21 polymorphs (±20 kJ/mol)

1) C2/m, 817.9 Å³ per formula unit, relative energy 0.6 kJ/mol; a = 27.393 Å, b = 3.835 Å, c = 15.649 Å, β = 95.7 °
   In: 6 S at 2.50–2.84 Å
   Pb: 8 S at 2.75–3.51 Å
   S: 0 to 6 Pb at 2.75–3.51 Å, 0 to 6 In at 2.50–2.84 Å
2) P1, 819.8 Å³ per formula unit, relative energy 0.0 kJ/mol; a = 3.841 Å, b = 13.816 Å, c = 15.668 Å, α = 95.6 °, β = 90.4 °, γ = 97.7 °
   In: 6 S at 2.51–2.98 Å
   Pb: 8 S at 2.75–3.51 Å
   S: 0 to 6 Pb at 2.75–3.51 Å, 0 to 6 In at 2.51–2.98 Å
3) P1, 818.1 Å³ per formula unit, relative energy 0.6 kJ/mol; a = 3.834 Å, b = 13.830 Å, c = 15.656 Å, α = 95.7 °, β = 90.0 °, γ = 98.0 °
   In: 6 S at 2.51–2.88 Å
   Pb: 8 S at 2.75–3.51 Å
   S: 0 to 6 Pb at 2.75–3.51 Å, 0 to 6 In at 2.51–2.88 Å